Mixtures of solids and their lowest-energy products at 0 K (calculated, machine-learned potential)

BiF3 + 3 K → Bi + 3 KF   -8.19 ± 0.14 eV
AcI3 + KI: no products of lower energy found
EuN + Pr → Eu + PrN   -0.62 ± 0.3 eV
11 Ce2Te3 + 22 GeTe → 22 Ge + Ce10Te19 + 12 CeTe3   -3.91 ± 1.5 eV
3 WO2 + 4 Dy → 3 W + 2 Dy2O3   -20.34 ± 0.3 eV
Ga2Te3 + Y2Te3: no products of lower energy found
TmBr3 + GaBr3: no products of lower energy found
VF5 + 5 Cs → V + 5 CsF   -13.14 ± 0.2 eV

---

Bi5O7F polymorphs (±7 meV/atom)

1) P-1, 221.3 Å³ per formula unit, relative energy 3 meV/atom
   Bi: 4 to 7 O at 2.07–2.86 Å, 0 to 2 F at 2.51–2.59 Å
   O: 3 to 4 Bi at 2.07–2.86 Å
   F: 3 Bi at 2.51–2.59 Å
2) P2_1/c, 240.8 Å³ per formula unit, relative energy 38 meV/atom
   Bi: 4 to 5 O at 2.04–2.71 Å, 0 to 1 F at 2.47–2.64 Å
   O: 3 Bi at 2.04–2.71 Å
   F: 3 Bi at 2.47–2.64 Å
3) P-1, 223.1 Å³ per formula unit, relative energy 10 meV/atom
   Bi: 4 to 6 O at 2.05–2.83 Å, 0 to 1 F at 2.30–2.79 Å
   O: 3 to 4 Bi at 2.05–2.83 Å
   F: 2 Bi at 2.30–2.79 Å
4) Ibca, 235.8 Å³ per formula unit, relative energy 0 meV/atom
   Bi: 4 to 6 O at 2.05–2.92 Å, 0 to 2 F at 2.77–2.79 Å
   O: 3 to 4 Bi at 2.05–2.92 Å
   F: 4 Bi at 2.77–2.79 Å